## Crystal structures (computed, ±0.03 eV/atom)

CeSe2
Space group Fdd2 (No. 43), 48 atoms in the conventional cell
Cell: a = 11.162 Å, b = 13.616 Å, c = 8.671 Å
Ce ×16 at 0.2956 0.4672 0.2108; neighbours 7 Se at 2.80–2.95 Å
Se ×16 at 0.5324 0.3754 0.2570; neighbours 4 Ce at 2.86–2.95 Å
Se ×16 at 0.0969 0.3463 0.1573; neighbours 3 Ce at 2.80–2.92 Å
Volume 82.4 Å³ per formula unit, formation energy −1.694 eV/atom

CeSe2
Space group P1 (No. 1), 72 atoms in the conventional cell
Cell: a = 11.371 Å, b = 13.414 Å, c = 15.055 Å, α = 93.52 °, β = 91.37 °, γ = 91.70 °
Ce: neighbours 6 to 9 Se at 2.77–4.01 Å
Se: neighbours 0 to 1 Se at 2.37–2.45 Å, 2 to 5 Ce at 2.77–4.01 Å
Volume 95.4 Å³ per formula unit, formation energy −1.698 eV/atom